# Polymorphs of CaWP2O7 (computed, from a machine-learned potential, ±1.7 kcal/mol)

1) P-1, 143.2 Å³ per formula unit, relative energy 49.5 kcal/mol; a = 6.524 Å, b = 6.586 Å, c = 7.191 Å, α = 82.4 °, β = 69.8 °, γ = 83.3 °
   Ca: 7 O at 2.26–2.85 Å
   P: 4 O at 1.49–1.61 Å
   W: 4 O at 2.11–2.16 Å
   O: 1 to 2 P at 1.49–1.61 Å, 0 to 1 W at 2.11–2.16 Å, 0 to 2 Ca at 2.26–2.85 Å

2) P-1, 131.5 Å³ per formula unit, relative energy 0.0 kcal/mol; a = 5.780 Å, b = 6.462 Å, c = 7.826 Å, α = 83.2 °, β = 84.7 °, γ = 65.1 °
   Ca: 7 O at 2.27–2.77 Å
   P: 4 O at 1.49–1.62 Å
   W: 4 O at 2.08–2.17 Å, 1 W at 2.26 Å
   O: 1 to 2 P at 1.49–1.62 Å, 0 to 1 W at 2.08–2.17 Å, 0 to 2 Ca at 2.27–2.77 Å

---

# Polymorphs of CaY2O4 (±7 meV/atom)

1) Cmcm, 97.8 Å³ per formula unit, relative energy 15 meV/atom; a = 3.291 Å, b = 10.961 Å, c = 10.839 Å
   Ca (0.500, 0.112, 0.250): 8 O at 2.29–2.98 Å
   Y (0.500, 0.368, 0.426): 6 O at 2.19–2.34 Å
   O (0.500, 0.000, 0.000): 4 Y at 2.34 Å, 2 Ca at 2.98 Å
   O (0.500, 0.267, 0.613): 3 Y at 2.25–2.31 Å, 2 Ca at 2.58 Å
   O (0.500, 0.467, 0.250): 2 Y at 2.19 Å, 2 Ca at 2.29 Å

2) Pnma, 95.7 Å³ per formula unit, relative energy 0 meV/atom; a = 9.751 Å, b = 3.359 Å, c = 11.687 Å
   Ca (0.747, 0.750, 0.147): 8 O at 2.48–3.00 Å
   Y (0.572, 0.750, 0.887): 6 O at 2.17–2.35 Å
   Y (0.585, 0.750, 0.388): 7 O at 2.21–3.10 Å
   O (0.496, 0.250, 0.788): 3 Y at 2.17–2.21 Å, 2 Ca at 2.48–3.00 Å
   O (0.574, 0.750, 0.583): 3 Y at 2.27–2.32 Å, 2 Ca at 2.54 Å
   O (0.637, 0.250, 0.017): 4 Y at 2.33–3.10 Å, 2 Ca at 2.51 Å
   O (0.718, 0.250, 0.313): 3 Y at 2.21–2.30 Å, 2 Ca at 2.58 Å

3) Fd-3m, 109.7 Å³ per formula unit, relative energy 1 meV/atom; a = 9.575 Å; origin choice 2
   Ca (0.125, 0.625, 0.125): 4 O at 2.29 Å
   Y (0.500, 0.000, 0.500): 6 O at 2.27 Å
   O (0.487, 0.987, 0.263): 3 Y at 2.27 Å, 1 Ca at 2.29 Å